## Relaxed crystal structures (computed, ±1.2 kcal/mol per atom)

FeVN2
Space group P6_3/mmc (No. 194), 8 atoms in the conventional cell
Cell: a = 2.859 Å, c = 10.079 Å
V ×2 at 0.3333 0.6667 0.2500
Fe ×2 at 0.0000 0.0000 0.0000
N ×4 at 0.6667 0.3333 0.1287
Volume 35.7 Å³ per formula unit, formation energy -42 kcal/mol
Same arrangement of atoms: LiTiO2

NaMg6GaO8
Space group P4/mmm (No. 123), 16 atoms in the conventional cell
Cell: a = 4.196 Å, c = 8.451 Å
Na ×1 at 0.5000 0.5000 0.0000
Mg ×1 at 0.5000 0.5000 0.5000
Mg ×1 at 0.0000 0.0000 0.5000
Mg ×4 at 0.5000 0.0000 0.2483
Ga ×1 at 0.0000 0.0000 0.0000
O ×2 at 0.5000 0.5000 0.2642
O ×2 at 0.0000 0.0000 0.2354
O ×2 at 0.5000 0.0000 0.0000
O ×2 at 0.5000 0.0000 0.5000
Volume 148.8 Å³ per formula unit, formation energy -1029 kcal/mol
Same arrangement of atoms: Mg6CoVO8, KMg6YO8, KMg6CoO8, Mg6CdCrO8

NiC2O6
Space group P-1 (No. 2), 18 atoms in the conventional cell
Cell: a = 5.175 Å, b = 5.521 Å, c = 8.610 Å, α = 85.73 °, β = 72.74 °, γ = 76.16 °
Ni ×2 at 0.1260 0.7401 0.7526
C ×2 at 0.6692 0.7520 0.6592
C ×2 at 0.5768 0.7514 0.8467
O ×2 at 0.9183 0.7560 0.5910
O ×2 at 0.7591 0.7548 0.9147
O ×2 at 0.4872 0.7484 0.5912
O ×2 at 0.3278 0.7476 0.9148
O ×2 at 0.0454 0.2217 0.7586
O ×2 at 0.2230 0.3316 0.7532
Volume 114.0 Å³ per formula unit, formation energy -185 kcal/mol

BNH4
Space group Pmn2_1 (No. 31), 12 atoms in the conventional cell
Cell: a = 5.906 Å, b = 3.835 Å, c = 7.062 Å
B ×2 at 0.0000 0.5401 0.6309
H ×2 at 0.0000 0.8367 0.3593
H ×2 at 0.0000 0.3917 0.7749
H ×4 at 0.9370 0.9735 0.0583
N ×2 at 0.0000 0.7039 0.4799
Volume 80.0 Å³ per formula unit, formation energy 3 kcal/mol

NaNbO3
Space group Cmcm (No. 63), 40 atoms in the conventional cell
Cell: a = 5.584 Å, b = 5.632 Å, c = 15.631 Å
Na ×4 at 0.5000 0.0518 0.7500
Na ×4 at 0.5000 0.0000 0.5000
Nb ×8 at 0.5000 0.4685 0.1251
O ×4 at 0.5000 0.5112 0.2500
O ×16 at 0.7474 0.7523 0.3751
O ×4 at 0.0000 0.0000 0.5000
Volume 61.4 Å³ per formula unit, formation energy -311 kcal/mol

SmCo4Ag
Space group P-6m2 (No. 187), 6 atoms in the conventional cell
Cell: a = 5.052 Å, c = 4.154 Å
Sm ×1 at 0.0000 0.0000 0.0000
Co ×1 at 0.6667 0.3333 0.0000
Co ×3 at 0.9842 0.4921 0.5000
Ag ×1 at 0.3333 0.6667 0.0000
Volume 91.8 Å³ per formula unit, formation energy 6 kcal/mol
Same arrangement of atoms: HoFeNi4, PrPdCu4, TmCo4Al, CeNiZn4